## Relaxed crystal structures (computed, ±0.03 eV per atom)

MnBr2
Space group P-3m1 (No. 164), 3 atoms in the conventional cell
Cell: a = 3.853 Å, c = 6.227 Å
Mn ×1; neighbours 6 Br at 2.69 Å
Br ×2; neighbours 3 Mn at 2.69 Å
Volume 80.0 Å³ per formula unit, formation energy -3.97 eV per formula unit

MnBr2
Space group R-3m (No. 166), 9 atoms in the conventional cell
Cell: a = 3.851 Å, c = 18.759 Å
Mn ×3; neighbours 6 Br at 2.68 Å
Br ×6; neighbours 3 Mn at 2.68 Å
Volume 80.3 Å³ per formula unit, formation energy -3.97 eV per formula unit

MnBr2
Space group Fd-3m (No. 227), 48 atoms in the conventional cell
Cell: a = 10.876 Å
Mn ×16; neighbours 6 Br at 2.68 Å
Br ×32; neighbours 3 Mn at 2.68 Å
Volume 80.4 Å³ per formula unit, formation energy -3.97 eV per formula unit